## Lowest-energy products of mixtures of solids, 0 K (computed, machine-learned potential)

2 RbBr + NdBr3 = Rb2NdBr5   -0.46 ± 0.06 eV
PbTe + Y2Te3: no products of lower energy found
KBr + Tc: no products of lower energy found

3 HgO + 2 Al = 3 Hg + Al2O3   -338 ± 4 kcal/mol
CoBr2 + Mg = Co + MgBr2   -74 ± 1.8 kcal/mol
LaN + ErN: no products of lower energy found
Li2Se + La = 2 Li + LaSe   -1 ± 4 kcal/mol
2 TlI + Tm = 2 Tl + TmI2   -52 ± 2 kcal/mol
BaI2 + Rh: no products of lower energy found

DyN + LuN: no products of lower energy found
RhI3 + CsI: no products of lower energy found
3 PtO2 + 4 Lu -> 3 Pt + 2 Lu2O3   -34.60 ± 0.3 eV

CuF2 + PF5: no products of lower energy found

PdS + Sr ⟶ Pd + SrS
Formation energies (kJ/mol): PdS −85; Sr 0; Pd 0; SrS −480.
ΔE = 1×(0) + 1×(−480) − 1×(−85) − 1×(0) = −395 ± 10 kJ/mol

MnS + PtS2: no products of lower energy found

CoF2 + Sr -> Co + SrF2
Formation energies (kcal/mol): CoF2 −160.88; Sr 0.00; Co 0.00; SrF2 −294.42.
ΔE = 1×(0.00) + 1×(−294.42) − 1×(−160.88) − 1×(0.00) ≈ −134 ± 1.8 kcal/mol

2 SnCl2 + Zr -> 2 Sn + ZrCl4
Formation energies (kcal/mol): SnCl2 −79.8; Zr 0.0; Sn 0.0; ZrCl4 −236.2.
ΔE = 2×(0.0) + 1×(−236.2) − 2×(−79.8) − 1×(0.0) ≈ −77 ± 3 kcal/mol

LiF + SmF3: no products of lower energy found

AlI3 + La ⟶ Al + LaI3
Formation energies (kcal/mol): AlI3 −72; La 0; Al 0; LaI3 −161.
ΔE = 1×(0) + 1×(−161) − 1×(−72) − 1×(0) = −89 ± 2 kcal/mol

Dy2S3 + CdS: no products of lower energy found

2 PdS + 4 SnS ⟶ Pd2Sn + 3 SnS2
Formation energies (kcal/mol): PdS −20.3; SnS −24.5; Pd2Sn −45.2; SnS2 −35.6.
ΔE = 1×(−45.2) + 3×(−35.6) − 2×(−20.3) − 4×(−24.5) ≈ −13 ± 6 kcal/mol

NiCl2 + DyCl3: no products of lower energy found

Bi2Se3 + PdSe: no products of lower energy found

EuBr2 + Pm: no products of lower energy found

Ga2Te3 + 2 Er ⟶ 2 Ga + Er2Te3
Formation energies (kcal/mol): Ga2Te3 −47; Er 0; Ga 0; Er2Te3 −190.
ΔE = 2×(0) + 1×(−190) − 1×(−47) − 2×(0) = −143 ± 6 kcal/mol